Relaxed crystal structure (computed, ±0.7 kcal/mol per atom)

### MgTi8S16
Space group Pnnm (No. 58), 50 atoms in the conventional cell
Cell: a = 9.777 Å, b = 13.814 Å, c = 6.930 Å
Mg ×2; neighbours 6 S at 2.48 Å
Ti ×8; neighbours 6 S at 2.38–2.49 Å
Ti ×4; neighbours 6 S at 2.37–2.48 Å
Ti ×2; neighbours 6 S at 2.44 Å
Ti ×2; neighbours 6 S at 2.41–2.43 Å
S ×4; neighbours 3 Ti at 2.37–2.44 Å
S ×8; neighbours 3 Ti at 2.44–2.48 Å, 1 Mg at 2.49 Å
S ×8; neighbours 3 Ti at 2.37–2.43 Å
S ×4; neighbours 3 Ti at 2.38–2.48 Å
S ×4; neighbours 3 Ti at 2.41–2.49 Å, 1 Mg at 2.48 Å
S ×4; neighbours 3 Ti at 2.41–2.44 Å
Volume 468.0 Å³ per formula unit, formation energy −843 kcal/mol

Relaxed crystal structure (±0.03 eV per atom)

Mg4Fe5Te3O18
Space group C2 (No. 5), 120 atoms in the conventional cell
Cell: a = 14.868 Å, b = 8.903 Å, c = 10.392 Å, β = 95.57 °
Mg ×4 at 0.2862 0.8426 0.3184; neighbours 4 O at 1.96–2.02 Å
Mg ×4 at 0.4798 0.0392 0.2211; neighbours 6 O at 2.02–2.28 Å
Mg ×4 at 0.4643 0.3322 0.7053; neighbours 4 O at 1.90–2.00 Å
Mg ×4 at 0.8202 0.0508 0.8474; neighbours 5 O at 2.03–2.21 Å
Fe ×4 at 0.3525 0.8437 0.9687; neighbours 6 O at 1.86–2.43 Å
Fe ×4 at 0.8473 0.0527 0.5041; neighbours 6 O at 1.93–2.41 Å
Fe ×4 at 0.6672 0.0029 0.3020; neighbours 6 O at 1.89–2.20 Å
Fe ×4 at 0.1591 0.9024 0.8046; neighbours 6 O at 2.04–2.22 Å
Fe ×2 at 0.5000 0.5138 0.0000; neighbours 6 O at 1.94–2.06 Å
Fe ×2 at 0.5000 0.8984 0.5000; neighbours 6 O at 1.93–2.21 Å
Te ×4 at 0.3364 0.1943 0.9577; neighbours 6 O at 1.89–1.94 Å
Te ×4 at 0.4870 0.6913 0.2591; neighbours 5 O at 1.91–2.42 Å
Te ×4 at 0.3428 0.1999 0.4342; neighbours 4 O at 1.91–2.22 Å
O ×4 at 0.7568 0.8444 0.8719; neighbours 1 Te at 1.94 Å, 2 Mg at 2.02–2.09 Å, 1 Fe at 2.43 Å
O ×4 at 0.4080 0.8735 0.8123; neighbours 2 Fe at 1.91–1.93 Å, 1 Mg at 2.28 Å, 1 Te at 2.42 Å
O ×4 at 0.4301 0.0333 0.5960; neighbours 2 Fe at 1.89–1.93 Å, 1 Mg at 2.22 Å
O ×4 at 0.5648 0.7028 0.4165; neighbours 1 Te at 1.91 Å, 2 Fe at 1.99–2.21 Å
O ×4 at 0.4196 0.2330 0.2853; neighbours 2 Mg at 1.93–2.08 Å, 1 Te at 2.03 Å, 1 Fe at 2.07 Å
O ×4 at 0.9492 0.0093 0.8086; neighbours 2 Mg at 1.93–2.03 Å, 1 Te at 2.04 Å, 1 Fe at 2.06 Å
O ×4 at 0.5829 0.8820 0.6626; neighbours 2 Mg at 1.97–2.12 Å, 1 Fe at 2.00 Å, 1 Te at 2.19 Å
O ×4 at 0.7459 0.1652 0.4084; neighbours 1 Mg at 1.96 Å, 2 Fe at 1.99–2.10 Å, 1 Te at 2.22 Å
O ×4 at 0.3997 0.0325 0.0526; neighbours 1 Te at 1.94 Å, 1 Fe at 1.99 Å, 1 Mg at 2.02 Å
O ×4 at 0.2609 0.2194 0.0987; neighbours 1 Te at 1.94 Å, 1 Mg at 2.04 Å, 2 Fe at 2.08–2.20 Å
O ×4 at 0.0943 0.0531 0.6722; neighbours 1 Te at 1.91 Å, 2 Fe at 2.09 Å
O ×4 at 0.2664 0.0324 0.8728; neighbours 1 Te at 1.94 Å, 3 Fe at 2.04–2.28 Å
O ×4 at 0.5940 0.1802 0.1878; neighbours 1 Te at 1.92 Å, 2 Mg at 2.00–2.17 Å, 1 Fe at 2.20 Å
O ×4 at 0.5946 0.3540 0.4647; neighbours 1 Mg at 1.90 Å, 1 Te at 1.91 Å, 1 Fe at 1.98 Å
O ×4 at 0.2182 0.0277 0.3460; neighbours 1 Fe at 1.93 Å, 2 Mg at 1.97–2.05 Å
O ×4 at 0.2327 0.8671 0.6316; neighbours 1 Te at 1.95 Å, 3 Fe at 1.99–2.41 Å
O ×4 at 0.5915 0.3502 0.9633; neighbours 1 Te at 1.89 Å, 2 Fe at 2.05 Å
O ×4 at 0.5972 0.6573 0.9887; neighbours 2 Fe at 1.86–1.94 Å, 1 Mg at 2.21 Å
Volume 342.3 Å³ per formula unit, formation energy -54.63 eV per formula unit